Relaxed crystal structures (calculated, machine-learned potential, ±0.03 eV per atom)

### Li4Cu3Ti3Te2O16
Space group Cm (No. 8), 56 atoms in the conventional cell
Cell: a = 10.196 Å, b = 5.897 Å, c = 10.043 Å, β = 90.94 °
Li ×2 at 0.3445 0.0000 0.0859; neighbours 4 O at 1.94–1.98 Å
Li ×2 at 0.0062 0.0000 0.0206; neighbours 4 O at 1.82–2.08 Å
Li ×2 at 0.9895 0.0000 0.5141; neighbours 4 O at 1.96–2.18 Å
Li ×2 at 0.6647 0.0000 0.6028; neighbours 4 O at 1.93–2.27 Å
Ti ×4 at 0.4080 0.7590 0.7828; neighbours 6 O at 1.77–2.24 Å, 1 Ti at 2.84 Å
Ti ×2 at 0.8268 0.0000 0.2709; neighbours 6 O at 1.90–1.99 Å
Cu ×2 at 0.1703 0.0000 0.8008; neighbours 6 O at 1.92–2.23 Å
Cu ×4 at 0.5845 0.7553 0.2822; neighbours 6 O at 1.91–2.33 Å
Te ×2 at 0.3221 0.0000 0.4883; neighbours 3 O at 1.90–1.94 Å
Te ×2 at 0.6674 0.0000 0.0140; neighbours 6 O at 1.90–1.99 Å
O ×4 at 0.3927 0.7503 0.3864; neighbours 1 Te at 1.94 Å, 1 Ti at 1.99 Å, 1 Li at 2.18 Å, 1 Cu at 2.23 Å
O ×2 at 0.4918 0.0000 0.6910; neighbours 2 Ti at 1.90 Å, 1 Li at 1.99 Å
O ×2 at 0.3377 0.0000 0.8927; neighbours 1 Cu at 1.93 Å, 1 Li at 1.94 Å, 2 Ti at 1.94 Å
O ×2 at 0.0041 0.0000 0.7088; neighbours 1 Cu at 1.92 Å, 1 Li at 1.96 Å, 2 Ti at 1.97 Å
O ×2 at 0.9995 0.0000 0.2016; neighbours 1 Li at 1.82 Å, 1 Ti at 1.90 Å, 2 Cu at 1.91 Å
O ×4 at 0.2696 0.7441 0.6745; neighbours 1 Ti at 1.77 Å, 1 Li at 1.93 Å, 1 Cu at 2.23 Å
O ×2 at 0.8318 0.0000 0.9094; neighbours 1 Te at 1.99 Å, 1 Li at 2.08 Å, 2 Ti at 2.14 Å
O ×2 at 0.1512 0.0000 0.4109; neighbours 1 Te at 1.90 Å, 1 Li at 1.96 Å, 2 Cu at 2.09 Å
O ×4 at 0.7576 0.7877 0.1344; neighbours 1 Te at 1.96 Å, 1 Ti at 1.98 Å, 1 Li at 1.98 Å, 1 Cu at 2.33 Å
O ×2 at 0.6705 0.0000 0.3772; neighbours 2 Cu at 1.93 Å, 1 Ti at 1.93 Å, 1 Li at 2.27 Å
O ×4 at 0.5839 0.7584 0.9199; neighbours 1 Te at 1.90 Å, 1 Li at 2.00 Å, 1 Cu at 2.14 Å, 1 Ti at 2.24 Å
O ×2 at 0.5289 0.0000 0.1431; neighbours 1 Te at 1.93 Å, 1 Li at 1.96 Å, 2 Cu at 2.08 Å
Volume 301.9 Å³ per formula unit, formation energy -56.48 eV per formula unit

---

### Li3CuTi2O6
Space group C2/m (No. 12), 24 atoms in the conventional cell
Cell: a = 12.761 Å, b = 2.930 Å, c = 6.022 Å, β = 103.23 °
Li ×2 at 0.5000 0.5000 0.5000; neighbours 6 O at 2.03–2.14 Å
Li ×4 at 0.1603 0.5000 0.8270; neighbours 6 O at 2.02–2.27 Å
Ti ×4 at 0.1558 0.5000 0.3218; neighbours 6 O at 1.80–2.16 Å
Cu ×2 at 0.5000 0.5000 0.0000; neighbours 6 O at 2.18–2.22 Å
O ×4 at 0.1778 0.0000 0.1203; neighbours 2 Ti at 1.96 Å, 3 Li at 2.02–2.27 Å, 1 Cu at 2.22 Å
O ×4 at 0.3285 0.5000 0.4432; neighbours 3 Ti at 2.01–2.16 Å, 3 Li at 2.14–2.22 Å
O ×4 at 0.4889 0.0000 0.7270; neighbours 1 Ti at 1.80 Å, 3 Li at 2.03–2.13 Å, 2 Cu at 2.18 Å
Volume 109.6 Å³ per formula unit, formation energy -30.73 eV per formula unit

---

### Li3Cu3Ti2O10
Space group P-1 (No. 2), 18 atoms in the conventional cell
Cell: a = 4.916 Å, b = 5.192 Å, c = 7.510 Å, α = 77.30 °, β = 77.47 °, γ = 84.51 °
Li ×2 at 0.5195 0.7388 0.3930; neighbours 5 O at 2.00–2.11 Å
Li ×1 at 0.0000 0.5000 0.5000; neighbours 4 O at 1.92–2.03 Å
Ti ×2 at 0.0420 0.8730 0.6801; neighbours 6 O at 1.75–2.18 Å, 1 Ti at 2.84 Å
Cu ×1 at 0.5000 0.0000 0.0000; neighbours 6 O at 1.85–2.45 Å
Cu ×2 at 0.9991 0.3061 0.9023; neighbours 6 O at 1.84–2.45 Å
O ×2 at 0.2454 0.0301 0.8470; neighbours 3 Cu at 1.84–2.45 Å, 1 Ti at 2.09 Å, 1 Li at 2.11 Å
O ×2 at 0.8149 0.6263 0.9257; neighbours 3 Cu at 1.84–2.45 Å, 1 Ti at 2.15 Å
O ×2 at 0.7991 0.8553 0.5212; neighbours 2 Ti at 1.88–1.91 Å, 2 Li at 2.03 Å
O ×2 at 0.2474 0.8300 0.2057; neighbours 2 Cu at 1.86 Å, 1 Li at 2.10 Å, 1 Ti at 2.18 Å
O ×2 at 0.2555 0.5968 0.6326; neighbours 1 Ti at 1.75 Å, 3 Li at 1.92–2.01 Å, 1 Cu at 2.42 Å
Volume 182.3 Å³ per formula unit, formation energy -33.59 eV per formula unit

---

### Li5Cu5Ti2O12
Space group C2 (No. 5), 48 atoms in the conventional cell
Cell: a = 5.401 Å, b = 8.428 Å, c = 9.579 Å, β = 92.55 °
Li ×4 at 0.7475 0.5796 0.7517; neighbours 6 O at 2.00–2.25 Å
Li ×4 at 0.7409 0.4152 0.2463; neighbours 6 O at 1.99–2.27 Å
Li ×2 at 0.0000 0.0915 0.0000; neighbours 6 O at 1.96–2.37 Å
Ti ×2 at 0.0000 0.7635 0.0000; neighbours 6 O at 1.87–2.05 Å
Ti ×2 at 0.0000 0.2494 0.5000; neighbours 6 O at 1.92–2.02 Å
Cu ×2 at 0.0000 0.9149 0.5000; neighbours 6 O at 1.95–2.40 Å
Cu ×4 at 0.2423 0.2453 0.2473; neighbours 4 O at 1.93–2.01 Å
Cu ×2 at 0.0000 0.5808 0.5000; neighbours 6 O at 1.95–2.42 Å
Cu ×2 at 0.0000 0.4210 0.0000; neighbours 6 O at 1.86–2.43 Å
O ×4 at 0.3915 0.4056 0.1336; neighbours 1 Ti at 1.87 Å, 2 Cu at 1.93–2.43 Å, 3 Li at 2.00–2.13 Å
O ×4 at 0.8360 0.7474 0.6022; neighbours 2 Cu at 1.95 Å, 1 Ti at 2.02 Å, 2 Li at 2.08 Å
O ×4 at 0.8933 0.5855 0.1199; neighbours 2 Cu at 1.91–2.01 Å, 1 Ti at 1.99 Å, 3 Li at 2.07–2.37 Å
O ×4 at 0.8931 0.4091 0.6270; neighbours 1 Ti at 1.92 Å, 3 Cu at 1.99–2.40 Å, 2 Li at 2.05–2.27 Å
O ×4 at 0.8430 0.2641 0.0999; neighbours 1 Cu at 1.86 Å, 3 Li at 1.96–2.18 Å, 1 Ti at 2.05 Å
O ×4 at 0.3953 0.5877 0.6290; neighbours 1 Ti at 1.94 Å, 3 Cu at 1.95–2.42 Å, 2 Li at 2.04–2.19 Å
Volume 217.8 Å³ per formula unit, formation energy -44.51 eV per formula unit